Relaxed crystal structures (calculated, machine-learned potential, ±0.03 eV/atom)

Li6MgBr8
Space group Fm-3m (No. 225), 60 atoms in the conventional cell
Cell: a = 10.839 Å
Li ×24; neighbours 6 Br at 2.71 Å
Mg ×4; neighbours 6 Br at 2.65 Å
Br ×8; neighbours 6 Li at 2.71 Å
Br ×24; neighbours 1 Mg at 2.65 Å, 4 Li at 2.71 Å
Volume 318.4 Å³ per formula unit, formation energy -1.784 eV/atom
Same arrangement of atoms: Li6MgCl8, Ca6HfO8, Li6MnF8, Li6VCl8

---

Li2MgBr4
Space group Cmmm (No. 65), 14 atoms in the conventional cell
Cell: a = 7.677 Å, b = 10.860 Å, c = 3.820 Å
Li ×4; neighbours 6 Br at 2.71 Å
Mg ×2; neighbours 6 Br at 2.65 Å
Br ×4; neighbours 2 Mg at 2.66 Å, 2 Li at 2.72 Å
Br ×4; neighbours 1 Mg at 2.65 Å, 4 Li at 2.71 Å
Volume 159.2 Å³ per formula unit, formation energy -1.780 eV/atom

---

Li2MnBr4
Space group I4/mmm (No. 139), 14 atoms in the conventional cell
Cell: a = 5.423 Å, c = 10.857 Å
Li ×4; neighbours 6 Br at 2.71 Å
Mn ×2; neighbours 6 Br at 2.62–2.71 Å
Br ×4; neighbours 1 Mn at 2.62 Å, 4 Li at 2.71 Å
Br ×4; neighbours 2 Mn at 2.71 Å, 2 Li at 2.71 Å
Volume 159.7 Å³ per formula unit, formation energy -1.553 eV/atom
Same arrangement of atoms: Ag2PbI4

---

Li2MnBr4
Space group Imma (No. 74), 28 atoms in the conventional cell
Cell: a = 7.784 Å, b = 7.844 Å, c = 10.457 Å
Li ×4; neighbours 6 Br at 2.63–2.79 Å
Li ×4; neighbours 6 Br at 2.68 Å
Mn ×4; neighbours 6 Br at 2.60–2.74 Å
Br ×8; neighbours 1 Mn at 2.60 Å, 3 Li at 2.63–2.68 Å
Br ×8; neighbours 3 Li at 2.68–2.79 Å, 2 Mn at 2.74 Å
Volume 159.6 Å³ per formula unit, formation energy -1.539 eV/atom

---

Li2MnBr4
Space group Cmmm (No. 65), 14 atoms in the conventional cell
Cell: a = 7.684 Å, b = 10.910 Å, c = 3.838 Å
Li ×4; neighbours 6 Br at 2.72 Å
Mn ×2; neighbours 6 Br at 2.68 Å
Br ×4; neighbours 2 Mn at 2.68 Å, 2 Li at 2.73 Å
Br ×4; neighbours 1 Mn at 2.68 Å, 4 Li at 2.72 Å
Volume 160.9 Å³ per formula unit, formation energy -1.587 eV/atom

---

Li2MnBr4
Space group P4_122 (No. 91), 28 atoms in the conventional cell
Cell: a = 7.696 Å, c = 10.873 Å
Li ×4; neighbours 6 Br at 2.66–2.75 Å
Li ×4; neighbours 6 Br at 2.67–2.78 Å
Mn ×4; neighbours 6 Br at 2.64–2.71 Å
Br ×8; neighbours 4 Li at 2.66–2.78 Å, 1 Mn at 2.69 Å
Br ×8; neighbours 2 Mn at 2.64–2.71 Å, 2 Li at 2.69–2.75 Å
Volume 161.0 Å³ per formula unit, formation energy -1.571 eV/atom